## Crystal structures (computed, ±0.05 eV/atom)

### HoPd
Space group Pnma (No. 62), 8 atoms in the conventional cell
Cell: a = 6.878 Å, b = 4.504 Å, c = 5.504 Å
Ho ×4 at 0.6832 0.7500 0.3554; neighbours 7 Pd at 2.87–2.97 Å, 10 Ho at 3.63–4.50 Å
Pd ×4 at 0.5409 0.7500 0.8456; neighbours 7 Ho at 2.87–2.97 Å, 2 Pd at 2.88 Å
Volume 42.6 Å³ per formula unit, formation energy -0.945 eV/atom

### Pd3HoS4
Space group Pm-3n (No. 223), 16 atoms in the conventional cell
Cell: a = 6.605 Å
Ho ×2 at 0.0000 0.0000 0.0000; neighbours 8 S at 2.86 Å
Pd ×6 at 0.0000 0.5000 0.2500; neighbours 4 S at 2.34 Å
S ×8 at 0.2500 0.7500 0.2500; neighbours 3 Pd at 2.34 Å, 2 Ho at 2.86 Å
Volume 144.1 Å³ per formula unit, formation energy -1.028 eV/atom
Same arrangement of atoms: Pd3SmS4, CdPt3O4, BaPt3O4, CaPd3O4

### Ho5Pd2Sb
Space group I4/mcm (No. 140), 32 atoms in the conventional cell
Cell: a = 7.705 Å, c = 13.160 Å
Ho ×4 at 0.0000 0.0000 0.0000; neighbours 4 Pd at 3.00 Å, 2 Sb at 3.29 Å, 8 Ho at 3.46 Å
Ho ×16 at 0.1563 0.6563 0.1428; neighbours 3 Pd at 2.94 Å, 2 Sb at 3.23 Å, 11 Ho at 3.41–4.11 Å
Sb ×4 at 0.0000 0.0000 0.2500; neighbours 10 Ho at 3.23–3.29 Å
Pd ×8 at 0.6357 0.1357 0.0000; neighbours 8 Ho at 2.94–3.00 Å, 1 Pd at 2.96 Å
Volume 195.3 Å³ per formula unit, formation energy -0.848 eV/atom
Same arrangement of atoms: Y5Pt2Sb, Lu5Ni2Sb, Dy5Ni2Bi, Er5Pd2Sb

### Ho5PdSb2
Space group Pnma (No. 62), 32 atoms in the conventional cell
Cell: a = 11.916 Å, b = 8.849 Å, c = 7.835 Å
Ho ×4 at 0.2838 0.2500 0.1628; neighbours 2 Pd at 2.85–3.74 Å, 4 Sb at 3.11–3.14 Å, 12 Ho at 3.48–4.43 Å
Ho ×4 at 0.4997 0.2500 0.4610; neighbours 1 Pd at 2.95 Å, 4 Sb at 3.08 Å, 10 Ho at 3.41–4.47 Å
Ho ×4 at 0.2020 0.2500 0.6352; neighbours 1 Pd at 2.80 Å, 4 Sb at 3.16 Å, 12 Ho at 3.56–4.43 Å
Ho ×8 at 0.4313 0.0462 0.8147; neighbours 2 Pd at 2.80–2.96 Å, 3 Sb at 3.23–3.47 Å, 10 Ho at 3.41–4.29 Å
Sb ×8 at 0.1723 0.0081 0.9293; neighbours 9 Ho at 3.08–3.47 Å
Pd ×4 at 0.0170 0.2500 0.4151; neighbours 8 Ho at 2.80–3.74 Å
Volume 206.5 Å³ per formula unit, formation energy -0.969 eV/atom